# Crystal structures (calculated, machine-learned potential, ±1.2 kcal/mol per atom)

IrC6N9
Space group P-1 (No. 2), 32 atoms in the conventional cell
Cell: a = 6.550 Å, b = 7.728 Å, c = 10.156 Å, α = 84.49 °, β = 76.13 °, γ = 65.22 °
Ir ×2 at 0.3036 0.3926 0.2498; neighbours 6 N at 2.02 Å
C ×2 at 0.8095 0.6792 0.2843; neighbours 2 N at 1.17–1.30 Å
C ×2 at 0.4870 0.3204 0.7816; neighbours 2 N at 1.17–1.30 Å
C ×2 at 0.2019 0.7959 0.9076; neighbours 2 N at 1.17–1.30 Å
C ×2 at 0.0912 0.2842 0.0593; neighbours 2 N at 1.17–1.29 Å
C ×2 at 0.3753 0.7176 0.5611; neighbours 2 N at 1.17–1.29 Å
C ×2 at 0.9973 0.2024 0.4048; neighbours 2 N at 1.17–1.30 Å
N ×2 at 0.6127 0.7773 0.2518; neighbours 2 C at 1.30 Å
N ×2 at 0.9835 0.5961 0.3185; neighbours 1 C at 1.17 Å, 1 Ir at 2.03 Å
N ×2 at 0.5788 0.4032 0.8167; neighbours 1 C at 1.17 Å, 1 Ir at 2.03 Å
N ×2 at 0.0029 0.8119 0.9816; neighbours 2 C at 1.29 Å
N ×2 at 0.1855 0.8143 0.5214; neighbours 2 C at 1.29 Å
N ×2 at 0.3768 0.7897 0.8411; neighbours 1 C at 1.17 Å, 1 Ir at 2.02 Å
N ×2 at 0.1800 0.3735 0.0896; neighbours 1 C at 1.17 Å, 1 Ir at 2.03 Å
N ×2 at 0.5529 0.6278 0.5903; neighbours 1 C at 1.17 Å, 1 Ir at 2.03 Å
N ×2 at 0.1656 0.2094 0.3385; neighbours 1 C at 1.17 Å, 1 Ir at 2.02 Å
Volume 226.6 Å³ per formula unit, formation energy 211 kcal/mol

Sc3IrC4
Space group C2/m (No. 12), 32 atoms in the conventional cell
Cell: a = 5.586 Å, b = 12.189 Å, c = 5.587 Å, β = 105.36 °
Sc ×4 at 0.2593 0.5000 0.2402; neighbours 8 C at 2.39–2.44 Å, 4 Ir at 2.78–2.81 Å, 10 Sc at 3.14–4.15 Å
Sc ×4 at 0.5000 0.1919 0.5000; neighbours 6 C at 2.32–2.39 Å, 2 Ir at 2.81 Å, 10 Sc at 3.13–4.12 Å
Sc ×4 at 0.5000 0.3108 0.0000; neighbours 6 C at 2.33–2.38 Å, 2 Ir at 2.94 Å, 10 Sc at 3.14–4.15 Å
Ir ×4 at 0.2309 0.5000 0.7311; neighbours 4 C at 2.16 Å, 8 Sc at 2.78–2.94 Å, 1 Ir at 3.13 Å
C ×8 at 0.4190 0.1288 0.0825; neighbours 1 C at 1.45 Å, 1 Ir at 2.17 Å, 5 Sc at 2.33–2.44 Å
C ×8 at 0.5828 0.3724 0.4187; neighbours 1 C at 1.46 Å, 1 Ir at 2.16 Å, 5 Sc at 2.32–2.44 Å
Volume 91.7 Å³ per formula unit, formation energy -109 kcal/mol

ScIr3C
Space group Cm (No. 8), 10 atoms in the conventional cell
Cell: a = 5.576 Å, b = 5.578 Å, c = 4.827 Å, β = 114.93 °
Sc ×2 at 0.6219 0.5000 0.3238; neighbours 2 C at 2.58–2.75 Å, 12 Ir at 2.70–3.39 Å, 4 Sc at 3.94 Å
Ir ×4 at 0.1927 0.2596 0.8446; neighbours 2 C at 2.07 Å, 7 Ir at 2.68–2.90 Å, 4 Sc at 2.78–3.39 Å
Ir ×2 at 0.0936 0.5000 0.2905; neighbours 1 C at 1.98 Å, 4 Sc at 2.70–2.88 Å, 6 Ir at 2.77–2.83 Å
C ×2 at 0.3990 0.5000 0.6965; neighbours 5 Ir at 1.98–2.08 Å, 2 Sc at 2.58–2.75 Å
Volume 68.1 Å³ per formula unit, formation energy -31 kcal/mol

Sc3IrC4
Space group Immm (No. 71), 16 atoms in the conventional cell
Cell: a = 3.404 Å, b = 4.437 Å, c = 12.163 Å
Sc ×2 at 0.5000 0.0000 0.0000; neighbours 8 C at 2.42 Å, 4 Ir at 2.80 Å, 10 Sc at 3.21–4.13 Å
Sc ×4 at 0.5000 0.5000 0.8094; neighbours 6 C at 2.32–2.39 Å, 2 Ir at 2.88 Å, 10 Sc at 3.15–4.13 Å
Ir ×2 at 0.5000 0.0000 0.5000; neighbours 4 C at 2.15 Å, 8 Sc at 2.80–2.88 Å, 2 Ir at 3.40 Å
C ×8 at 0.0000 0.8355 0.8720; neighbours 1 C at 1.46 Å, 1 Ir at 2.15 Å, 5 Sc at 2.32–2.42 Å
Volume 91.8 Å³ per formula unit, formation energy -109 kcal/mol

Sc5Ir15C4
Space group P4/mmm (No. 123), 24 atoms in the conventional cell
Cell: a = 4.035 Å, c = 20.453 Å
Sc ×2 at 0.0000 0.0000 0.9063; neighbours 12 Ir at 2.78–3.00 Å, 6 Sc at 3.83–4.19 Å
Sc ×2 at 0.0000 0.0000 0.2987; neighbours 12 Ir at 2.82–2.92 Å, 6 Sc at 4.04–4.19 Å
Sc ×1 at 0.0000 0.0000 0.5000; neighbours 12 Ir at 2.84 Å, 6 Sc at 4.04–4.12 Å
Ir ×2 at 0.5000 0.5000 0.9124; neighbours 1 C at 1.90 Å, 8 Ir at 2.70–3.09 Å, 4 Sc at 2.86 Å
Ir ×2 at 0.5000 0.5000 0.2983; neighbours 2 C at 1.98–2.41 Å, 8 Ir at 2.82–2.93 Å, 4 Sc at 2.85 Å
Ir ×1 at 0.5000 0.5000 0.5000; neighbours 2 C at 2.14 Å, 8 Ir at 2.84 Å, 4 Sc at 2.85 Å
Ir ×2 at 0.5000 0.0000 0.0000; neighbours 8 Ir at 2.70–2.85 Å, 4 Sc at 2.78 Å
Ir ×4 at 0.5000 0.0000 0.2023; neighbours 2 C at 2.07 Å, 8 Ir at 2.82–3.09 Å, 4 Sc at 2.82–3.00 Å
Ir ×4 at 0.5000 0.0000 0.4021; neighbours 2 C at 2.02 Å, 8 Ir at 2.84–2.93 Å, 4 Sc at 2.84–2.92 Å
C ×2 at 0.5000 0.5000 0.1807; neighbours 6 Ir at 1.90–2.41 Å
C ×2 at 0.5000 0.5000 0.3952; neighbours 6 Ir at 1.98–2.14 Å
Volume 333.0 Å³ per formula unit, formation energy -186 kcal/mol

KC
Space group I4_1/acd (No. 142), 32 atoms in the conventional cell, origin choice 2
Cell: a = 7.545 Å, c = 14.421 Å
K ×16 at 0.6904 0.0000 0.2500; neighbours 6 C at 2.98–3.11 Å, 12 K at 3.66–4.92 Å
C ×16 at 0.0592 0.8092 0.8750; neighbours 1 C at 1.26 Å, 6 K at 2.98–3.11 Å
Volume 51.3 Å³ per formula unit, formation energy 5 kcal/mol

KC2
Space group C2/m (No. 12), 12 atoms in the conventional cell
Cell: a = 8.145 Å, b = 4.492 Å, c = 8.110 Å, β = 110.09 °
K ×4 at 0.6988 0.5000 0.7451; neighbours 9 C at 2.99–3.15 Å, 11 K at 4.18–4.88 Å
C ×4 at 0.0712 0.0000 0.0636; neighbours 1 C at 1.26 Å, 4 K at 2.99–3.10 Å
C ×4 at 0.9461 0.5000 0.5402; neighbours 1 C at 1.26 Å, 5 K at 3.02–3.15 Å
Volume 69.7 Å³ per formula unit, formation energy 84 kcal/mol

KC8
Space group Fddd (No. 70), 72 atoms in the conventional cell, origin choice 2
Cell: a = 4.949 Å, b = 8.572 Å, c = 21.018 Å
K ×8 at 0.3750 0.3750 0.3750; neighbours 12 C at 2.99–3.01 Å, 6 K at 4.95 Å
C ×32 at 0.1251 0.2917 0.7501; neighbours 3 C at 1.43 Å, 2 K at 2.99 Å
C ×32 at 0.6251 0.2916 0.7488; neighbours 3 C at 1.43 Å, 1 K at 3.01 Å
Volume 111.5 Å³ per formula unit, formation energy -7 kcal/mol